## Crystal structure (computed, machine-learned potential, ±0.03 eV/atom)

MgV2O6
Space group C2/m (No. 12), 18 atoms in the conventional cell
Cell: a = 9.245 Å, b = 3.465 Å, c = 6.729 Å, β = 111.50 °
Mg ×2 at 0.0000 0.0000 0.0000; neighbours 6 O at 2.02–2.18 Å
V ×4 at 0.1960 0.0000 0.6582; neighbours 6 O at 1.66–2.70 Å
O ×4 at 0.1923 0.5000 0.5632; neighbours 3 V at 1.84–2.10 Å
O ×4 at 0.4603 0.5000 0.2755; neighbours 2 V at 1.66–2.70 Å, 1 Mg at 2.02 Å
O ×4 at 0.3491 0.0000 0.8878; neighbours 1 V at 1.67 Å, 2 Mg at 2.18 Å
Volume 100.3 Å³ per formula unit, formation energy -2.561 eV/atom